# Relaxed crystal structures (computed, from a machine-learned potential, ±0.03 eV per atom)

### TlSr2Ni2Sm2O9
Space group Imm2 (No. 44), 32 atoms in the conventional cell
Cell: a = 3.757 Å, b = 29.149 Å, c = 3.765 Å
Sr ×4 at 0.5000 0.9149 0.5085; neighbours 9 O at 2.50–2.74 Å
Sm ×4 at 0.5000 0.7974 0.5069; neighbours 9 O at 2.25–2.71 Å
Tl ×2 at 0.5000 0.5000 0.5733; neighbours 6 O at 2.09–3.05 Å
Ni ×4 at 0.0000 0.8525 0.0063; neighbours 6 O at 1.88–2.24 Å
O ×4 at 0.0000 0.8497 0.5063; neighbours 2 Ni at 1.88 Å, 2 Sm at 2.42 Å, 2 Sr at 2.67 Å
O ×4 at 0.5000 0.8496 0.0074; neighbours 2 Ni at 1.88 Å, 2 Sm at 2.42 Å, 2 Sr at 2.68 Å
O ×4 at 0.0000 0.9291 0.9899; neighbours 1 Tl at 2.09 Å, 1 Ni at 2.24 Å, 4 Sr at 2.64–2.74 Å
O ×4 at 0.0000 0.7798 0.0062; neighbours 1 Ni at 2.12 Å, 5 Sm at 2.25–2.71 Å
O ×2 at 0.0000 0.5000 0.9347; neighbours 4 Tl at 2.32–3.05 Å, 2 Sr at 2.50 Å
Volume 206.1 Å³ per formula unit, formation energy -39.19 eV per formula unit

### NiSnO3
Space group R-3 (No. 148), 30 atoms in the conventional cell
Cell: a = 5.225 Å, c = 13.873 Å
Ni ×6 at 0.3333 0.6667 0.3134; neighbours 6 O at 2.05–2.13 Å
Sn ×6 at 0.6667 0.3333 0.1872; neighbours 6 O at 2.02–2.12 Å
O ×18 at 0.3015 0.2985 0.2491; neighbours 2 Sn at 2.02–2.12 Å, 2 Ni at 2.05–2.13 Å
Volume 54.7 Å³ per formula unit, formation energy -8.29 eV per formula unit